Ternary oxides from HfO2 and oxides of the lanthanides (calculated, machine-learned potential, ±0.18 eV)

- La: reaction La2O3 + 2 HfO2 = La2Hf2O7, reaction energy per formula unit formed -1.13 eV
- Nd: reaction Nd2O3 + 2 HfO2 = Nd2Hf2O7, reaction energy per formula unit formed -0.80 eV
- Sm: reaction Sm2O3 + 2 HfO2 = Sm2Hf2O7, reaction energy per formula unit formed -0.59 eV
- Eu: reaction Eu2O3 + 2 HfO2 = Eu2Hf2O7, reaction energy per formula unit formed -0.40 eV
- Gd: reaction Gd2O3 + 2 HfO2 = Gd2Hf2O7, reaction energy per formula unit formed -0.34 eV
- Dy: reaction Dy2O3 + 2 HfO2 = Dy2Hf2O7, reaction energy per formula unit formed -0.07 eV
- Ho: reaction Ho2O3 + 2 HfO2 = Ho2Hf2O7, reaction energy per formula unit formed 0.07 eV
- Er: reaction Er2O3 + 2 HfO2 = Er2Hf2O7, reaction energy per formula unit formed 0.19 eV

---

Ternary oxides from Ho2O3 and oxides of group 5 (±0.1 eV)

| element | reaction | energy per formula unit of product (eV) |
| --- | --- | --- |
| V | V2O5 + Ho2O3 = 2 HoVO4 | −1.31 |
| Nb | Nb2O5 + Ho2O3 = 2 HoNbO4 | −1.02 |
| Ta | Ta2O5 + Ho2O3 = 2 HoTaO4 | −0.96 |